# Relaxed crystal structures (calculated, ±0.03 eV/atom)

### CdLa2S4
Space group I-42d (No. 122), 28 atoms in the conventional cell
Cell: a = 8.454 Å, c = 8.928 Å
La ×8 at 0.7500 0.3657 0.8750
Cd ×4 at 0.5000 0.0000 0.7500
S ×16 at 0.6949 0.0704 0.0587
Volume 159.5 Å³ per formula unit, formation energy -1.926 eV/atom

### LuFe2O4
Space group P1 (No. 1), 42 atoms in the conventional cell
Cell: a = 5.933 Å, b = 5.936 Å, c = 16.810 Å, α = 83.28 °, β = 86.70 °, γ = 60.02 °
Lu ×1 at 0.9999 0.2506 0.2458
Lu ×1 at 0.0022 0.7480 0.7526
Lu ×1 at 0.3320 0.5842 0.2522
Lu ×1 at 0.6663 0.9174 0.2489
Lu ×1 at 0.6685 0.4169 0.7499
Lu ×1 at 0.3320 0.0841 0.7474
Fe ×1 at 0.3336 0.9741 0.0715
Fe ×1 at 0.6651 0.3111 0.0703
Fe ×1 at 0.6650 0.0241 0.9295
Fe ×1 at 0.3335 0.6913 0.9292
Fe ×1 at 0.9990 0.8593 0.4276
Fe ×1 at 0.9992 0.1419 0.5712
Fe ×1 at 0.0004 0.6434 0.0702
Fe ×1 at 0.0017 0.3539 0.9298
Fe ×1 at 0.3325 0.1899 0.4288
Fe ×1 at 0.6682 0.5228 0.4287
Fe ×1 at 0.6682 0.8102 0.5700
Fe ×1 at 0.3334 0.4778 0.5700
O ×1 at 0.0012 0.7994 0.5539
O ×1 at 0.0003 0.2000 0.4447
O ×1 at 0.0019 0.6063 0.1878
O ×1 at 0.0035 0.3926 0.8100
O ×1 at 0.9837 0.3285 0.0626
O ×1 at 0.9856 0.6969 0.9440
O ×1 at 0.3323 0.6313 0.0589
O ×1 at 0.6819 0.9796 0.0613
O ×1 at 0.6676 0.3388 0.9449
O ×1 at 0.3450 0.0190 0.9467
O ×1 at 0.6720 0.5598 0.3121
O ×1 at 0.3302 0.2279 0.3121
O ×1 at 0.3327 0.4409 0.6865
O ×1 at 0.6715 0.7701 0.6864
O ×1 at 0.9967 0.9020 0.3105
O ×1 at 0.9976 0.1010 0.6880
O ×1 at 0.3481 0.5050 0.4403
O ×1 at 0.6515 0.8533 0.4417
O ×1 at 0.6522 0.4962 0.5567
O ×1 at 0.3481 0.1481 0.5577
O ×1 at 0.6602 0.2743 0.1878
O ×1 at 0.3353 0.9324 0.1891
O ×1 at 0.3371 0.7312 0.8102
O ×1 at 0.6630 0.0643 0.8125
Volume 84.9 Å³ per formula unit, formation energy -2.429 eV/atom

# Relaxed crystal structure (±0.05 eV/atom)

### Cs2H2C2O5
Space group C2/c (No. 15), 44 atoms in the conventional cell
Cell: a = 9.613 Å, b = 6.770 Å, c = 11.231 Å, β = 106.23 °
Cs ×8 at 0.6353 0.6832 0.1313; neighbours 10 O at 3.06–3.76 Å
H ×8 at 0.5402 0.1184 0.1977; neighbours 1 O at 0.98 Å
C ×8 at 0.7350 0.1851 0.0533; neighbours 2 O at 1.25 Å, 1 C at 1.58 Å
O ×4 at 0.5000 0.0335 0.2500; neighbours 2 H at 0.98 Å, 4 Cs at 3.17–3.53 Å
O ×8 at 0.6290 0.2352 0.0917; neighbours 1 C at 1.26 Å, 4 Cs at 3.06–3.76 Å
O ×8 at 0.8191 0.0436 0.0926; neighbours 1 C at 1.25 Å, 4 Cs at 3.08–3.15 Å
Volume 175.4 Å³ per formula unit, formation energy -1.586 eV/atom